## Crystal structures (computed, ±0.07 eV per atom)

Np3Zr
Space group I4/mmm (No. 139), 8 atoms in the conventional cell
Cell: a = 4.513 Å, c = 9.163 Å
Zr ×2 at 0.0000 0.0000 0.0000; neighbours 12 Np at 3.19–3.22 Å
Np ×4 at 0.0000 0.5000 0.2500; neighbours 14 Np at 3.19–4.58 Å, 4 Zr at 3.22 Å
Np ×2 at 0.0000 0.0000 0.5000; neighbours 4 Zr at 3.19 Å, 12 Np at 3.22–4.51 Å
Volume 93.3 Å³ per formula unit, formation energy 1.08 eV per formula unit

---

O2
Space group P-1 (No. 2), 2 atoms in the conventional cell
Cell: a = 3.207 Å, b = 3.268 Å, c = 4.054 Å, α = 68.29 °, β = 89.38 °, γ = 60.80 °
O ×2 at 0.0673 0.3665 0.1611; neighbours 1 O at 1.21 Å
Volume 33.7 Å³ per formula unit, formation energy -0.12 eV per formula unit

---

O2
Space group P2_1/m (No. 11), 4 atoms in the conventional cell
Cell: a = 3.234 Å, b = 5.501 Å, c = 4.147 Å, β = 112.71 °
O ×2 at 0.3898 0.2500 0.2707; neighbours 1 O at 1.21 Å
O ×2 at 0.2258 0.2500 0.9554; neighbours 1 O at 1.21 Å
Volume 34.0 Å³ per formula unit, formation energy -0.12 eV per formula unit

---

O2
Space group P4_12_12 (No. 92), 8 atoms in the conventional cell
Cell: a = 3.541 Å, c = 11.177 Å
O ×8 at 0.5143 0.3550 0.5405; neighbours 1 O at 1.21 Å
Volume 35.0 Å³ per formula unit, formation energy -0.11 eV per formula unit